# Crystal structure (calculated, from a machine-learned potential, ±3 kJ/mol per atom)

### Li2VP2O7
Space group P1 (No. 1), 48 atoms in the conventional cell
Cell: a = 6.517 Å, b = 9.189 Å, c = 10.146 Å, α = 66.82 °, β = 88.20 °, γ = 73.11 °
Li ×1 at 0.9535 0.2441 0.4779; neighbours 4 O at 1.95–2.38 Å
Li ×1 at 0.3498 0.0802 0.3797; neighbours 4 O at 1.87–2.19 Å
Li ×1 at 0.4149 0.4874 0.0366; neighbours 5 O at 1.92–2.34 Å
Li ×1 at 0.7842 0.1240 0.8403; neighbours 4 O at 2.06–2.30 Å
Li ×1 at 0.8322 0.4849 0.9686; neighbours 5 O at 1.99–2.25 Å
Li ×1 at 0.1048 0.9077 0.0770; neighbours 4 O at 1.98–2.15 Å
Li ×1 at 0.6677 0.9208 0.6180; neighbours 4 O at 1.91–2.32 Å
Li ×1 at 0.0828 0.8527 0.4907; neighbours 3 O at 1.88–2.10 Å
V ×1 at 0.6316 0.5068 0.2582; neighbours 6 O at 2.09–2.16 Å
V ×1 at 0.2743 0.0944 0.7721; neighbours 6 O at 2.08–2.31 Å
V ×1 at 0.7184 0.8930 0.2291; neighbours 6 O at 2.08–2.29 Å
V ×1 at 0.3780 0.4833 0.7545; neighbours 6 O at 2.07–2.19 Å
P ×1 at 0.9208 0.1845 0.2029; neighbours 4 O at 1.51–1.63 Å
P ×1 at 0.3037 0.1828 0.0560; neighbours 4 O at 1.50–1.62 Å
P ×1 at 0.4406 0.2930 0.5374; neighbours 4 O at 1.50–1.58 Å
P ×1 at 0.8826 0.4366 0.7073; neighbours 4 O at 1.49–1.60 Å
P ×1 at 0.1305 0.5430 0.3013; neighbours 4 O at 1.51–1.63 Å
P ×1 at 0.5663 0.7073 0.4707; neighbours 4 O at 1.50–1.58 Å
P ×1 at 0.6892 0.8053 0.9466; neighbours 4 O at 1.50–1.62 Å
P ×1 at 0.0798 0.7971 0.8099; neighbours 4 O at 1.50–1.63 Å
O ×1 at 0.8991 0.0569 0.1506; neighbours 1 P at 1.51 Å, 1 Li at 1.98 Å, 1 V at 2.08 Å
O ×1 at 0.4269 0.0757 0.2020; neighbours 1 P at 1.51 Å, 1 Li at 1.87 Å, 1 V at 2.08 Å
O ×1 at 0.7176 0.3277 0.1718; neighbours 1 P at 1.51 Å, 1 V at 2.09 Å, 2 Li at 2.20–2.25 Å
O ×1 at 0.0313 0.1046 0.3557; neighbours 1 P at 1.53 Å, 3 Li at 2.03–2.10 Å
O ×1 at 0.9667 0.4525 0.3117; neighbours 1 P at 1.51 Å, 1 Li at 2.02 Å, 1 V at 2.13 Å
O ×1 at 0.0734 0.2794 0.0933; neighbours 2 P at 1.62 Å, 1 Li at 2.04 Å
O ×1 at 0.3617 0.1504 0.5384; neighbours 1 P at 1.54 Å, 2 Li at 1.97–2.32 Å, 1 V at 2.31 Å
O ×1 at 0.9612 0.2640 0.7049; neighbours 1 P at 1.53 Å, 2 Li at 2.06–2.38 Å, 1 V at 2.11 Å
O ×1 at 0.6394 0.3076 0.4611; neighbours 1 P at 1.50 Å, 1 Li at 1.95 Å, 1 V at 2.14 Å
O ×1 at 0.6093 0.6636 0.0400; neighbours 1 P at 1.50 Å, 1 V at 2.09 Å, 2 Li at 2.19–2.34 Å
O ×1 at 0.4660 0.2697 0.6951; neighbours 1 P at 1.54 Å, 2 V at 2.19–2.21 Å, 1 Li at 2.30 Å
O ×1 at 0.3094 0.5109 0.2080; neighbours 1 P at 1.51 Å, 1 Li at 1.92 Å, 1 V at 2.16 Å
O ×1 at 0.2571 0.0810 0.9814; neighbours 1 P at 1.51 Å, 1 Li at 2.03 Å, 1 V at 2.08 Å
O ×1 at 0.7637 0.5473 0.5487; neighbours 2 P at 1.58–1.60 Å
O ×1 at 0.2513 0.4610 0.4633; neighbours 2 P at 1.58–1.63 Å
O ×1 at 0.7278 0.9164 0.0141; neighbours 1 P at 1.51 Å, 1 V at 2.11 Å, 1 Li at 2.15 Å
O ×1 at 0.7116 0.4466 0.8119; neighbours 1 P at 1.52 Å, 1 Li at 1.99 Å, 1 V at 2.16 Å
O ×1 at 0.5478 0.7129 0.3192; neighbours 1 P at 1.52 Å, 2 V at 2.14 Å
O ×1 at 0.3961 0.3180 0.9669; neighbours 1 P at 1.50 Å, 1 Li at 1.98 Å, 1 V at 2.07 Å
O ×1 at 0.3710 0.6920 0.5517; neighbours 1 P at 1.50 Å, 1 Li at 1.96 Å, 1 V at 2.18 Å
O ×1 at 0.0341 0.7256 0.2682; neighbours 1 P at 1.51 Å, 1 V at 2.12 Å, 1 Li at 2.15 Å
O ×1 at 0.6327 0.8590 0.4583; neighbours 1 P at 1.53 Å, 2 Li at 1.96–2.19 Å, 1 V at 2.29 Å
O ×1 at 0.9197 0.7049 0.9138; neighbours 2 P at 1.62 Å, 1 Li at 2.12 Å
O ×1 at 0.0543 0.5042 0.7289; neighbours 1 P at 1.49 Å, 1 V at 2.08 Å
O ×1 at 0.9742 0.8754 0.6574; neighbours 1 P at 1.51 Å, 2 Li at 1.88–1.94 Å
O ×1 at 0.2891 0.6613 0.8417; neighbours 1 P at 1.50 Å, 1 Li at 2.00 Å, 1 V at 2.09 Å
O ×1 at 0.5654 0.9091 0.7997; neighbours 1 P at 1.51 Å, 1 Li at 1.91 Å, 1 V at 2.09 Å
O ×1 at 0.0878 0.9295 0.8628; neighbours 1 P at 1.52 Å, 2 Li at 2.11–2.19 Å, 1 V at 2.13 Å
Volume 133.0 Å³ per formula unit, formation energy -2952 kJ/mol